Crystal structures (computed, ±0.7 kcal/mol per atom)

### Mg4Se3S
Space group R3m (No. 160), 24 atoms in the conventional cell
Cell: a = 4.129 Å, c = 40.500 Å
Mg ×3 at 0.0000 0.0000 0.0026; neighbours 3 S at 2.49 Å, 1 Se at 2.56 Å
Mg ×3 at 0.0000 0.0000 0.2508; neighbours 4 Se at 2.54–2.56 Å
Mg ×3 at 0.3333 0.6667 0.1658; neighbours 4 Se at 2.54–2.56 Å
Mg ×3 at 0.6667 0.3333 0.0807; neighbours 1 S at 2.44 Å, 3 Se at 2.54 Å
Se ×3 at 0.6667 0.3333 0.2727; neighbours 4 Mg at 2.54–2.56 Å
Se ×3 at 0.0000 0.0000 0.1877; neighbours 4 Mg at 2.54–2.56 Å
Se ×3 at 0.3333 0.6667 0.1027; neighbours 4 Mg at 2.54 Å
S ×3 at 0.6667 0.3333 0.0205; neighbours 4 Mg at 2.44–2.49 Å
Volume 199.3 Å³ per formula unit, formation energy -286 kcal/mol
Same arrangement of atoms: Ga4Bi3As, Mn3CdTe4

### Si2N2O
Space group C2/c (No. 15), 60 atoms in the conventional cell
Cell: a = 8.071 Å, b = 4.622 Å, c = 12.625 Å, β = 90.18 °
Si ×8 at 0.1775 0.4938 0.5198; neighbours 4 N at 1.79–1.90 Å, 2 O at 1.82–2.03 Å, 2 Si at 2.59–2.61 Å
Si ×8 at 0.1767 0.4931 0.8133; neighbours 4 N at 1.78–1.89 Å, 2 O at 1.82–2.04 Å, 2 Si at 2.61–2.65 Å
Si ×8 at 0.4987 0.4997 0.8532; neighbours 2 O at 1.78–2.01 Å, 4 N at 1.81–1.90 Å, 2 Si at 2.61–2.65 Å
N ×8 at 0.1485 0.1441 0.7521; neighbours 4 Si at 1.78–1.90 Å
N ×8 at 0.3199 0.6598 0.4169; neighbours 4 Si at 1.79–1.90 Å
N ×8 at 0.3379 0.2917 0.5853; neighbours 4 Si at 1.80–1.89 Å
O ×8 at 0.0061 0.6596 0.4185; neighbours 4 Si at 1.78–2.04 Å
O ×4 at 0.0000 0.6681 0.7500; neighbours 4 Si at 1.82–2.01 Å
Volume 39.2 Å³ per formula unit, formation energy -173 kcal/mol

### PbLaMo12Se16
Space group R-3 (No. 148), 90 atoms in the conventional cell
Cell: a = 9.432 Å, c = 24.022 Å
La ×3 at 0.3333 0.6667 0.1667; neighbours 8 Se at 2.92–3.13 Å
Mo ×18 at 0.0156 0.1707 0.2967; neighbours 5 Se at 2.50–2.72 Å, 4 Mo at 2.67–2.72 Å
Mo ×18 at 0.6827 0.5045 0.1297; neighbours 5 Se at 2.50–2.74 Å, 4 Mo at 2.68–2.72 Å
Pb ×3 at 0.0000 0.0000 0.0000; neighbours 8 Se at 2.93–3.14 Å
Se ×18 at 0.9623 0.6651 0.2914; neighbours 4 Mo at 2.56–2.72 Å, 1 Pb at 3.14 Å
Se ×18 at 0.6276 0.9964 0.1243; neighbours 4 Mo at 2.57–2.74 Å, 1 La at 3.13 Å
Se ×6 at 0.3333 0.6667 0.0453; neighbours 3 Mo at 2.50 Å, 1 La at 2.92 Å
Se ×6 at 0.6667 0.3333 0.2115; neighbours 3 Mo at 2.50 Å, 1 Pb at 2.93 Å
Volume 616.9 Å³ per formula unit, formation energy -499 kcal/mol
Same arrangement of atoms: PbInMo12S16

### NaSm3Se6
Space group P1 (No. 1), 10 atoms in the conventional cell
Cell: a = 4.325 Å, b = 4.344 Å, c = 31.953 Å, α = 87.39 °, β = 87.17 °, γ = 74.27 °
Na ×1 at 0.9752 0.2987 0.8527; neighbours 6 Se at 2.71–3.31 Å
Sm ×1 at 0.4995 0.0006 0.5006; neighbours 4 Sm at 4.33–4.34 Å
Sm ×1 at 0.0590 0.4994 0.1312; neighbours 7 Se at 2.90–3.07 Å
Sm ×1 at 0.6068 0.0488 0.0088; neighbours 8 Se at 2.85–3.68 Å
Se ×1 at 0.3755 0.7167 0.8364; neighbours 1 Se at 2.36 Å, 3 Na at 2.71–2.84 Å
Se ×1 at 0.6738 0.1161 0.1730; neighbours 1 Se at 2.85 Å, 3 Sm at 2.90–3.07 Å
Se ×1 at 0.9883 0.4272 0.0388; neighbours 4 Sm at 2.85–3.02 Å
Se ×1 at 0.2801 0.6699 0.9597; neighbours 1 Se at 2.42 Å, 3 Sm at 2.98–3.29 Å
Se ×1 at 0.4632 0.9034 0.0990; neighbours 1 Se at 2.85 Å, 4 Sm at 2.90–2.99 Å
Se ×1 at 0.5785 0.8191 0.8999; neighbours 2 Se at 2.36–2.42 Å, 3 Na at 2.88–3.31 Å, 1 Sm at 3.68 Å
Volume 576.8 Å³ per formula unit, formation energy -216 kcal/mol

### CdHo2S4
Space group Imma (No. 74), 28 atoms in the conventional cell
Cell: a = 7.914 Å, b = 8.044 Å, c = 11.029 Å
Ho ×4 at 0.0000 0.7500 0.6340; neighbours 4 S at 2.58 Å
Ho ×4 at 0.5000 0.5000 0.5000; neighbours 6 S at 2.71 Å
Cd ×4 at 0.2500 0.2500 0.7500; neighbours 6 S at 2.68–2.77 Å
S ×8 at 0.2689 0.7500 0.5006; neighbours 3 Ho at 2.59–2.72 Å, 1 Cd at 2.77 Å
S ×8 at 0.0000 0.4753 0.7553; neighbours 2 Ho at 2.58–2.71 Å, 2 Cd at 2.68 Å
Volume 175.5 Å³ per formula unit, formation energy -289 kcal/mol

### MgMn6O8F4
Space group P1 (No. 1), 19 atoms in the conventional cell
Cell: a = 4.986 Å, b = 5.056 Å, c = 8.549 Å, α = 89.20 °, β = 88.48 °, γ = 87.79 °
Mg ×1 at 0.9943 0.5260 0.1795; neighbours 2 F at 1.95–1.99 Å, 4 O at 1.95–2.14 Å
Mn ×1 at 0.0628 0.0330 0.9853; neighbours 4 O at 1.85–2.08 Å, 1 F at 2.10 Å, 1 Mn at 2.72 Å
Mn ×1 at 0.9646 0.9443 0.6790; neighbours 4 O at 1.88–2.15 Å, 2 F at 2.00–2.55 Å, 1 Mn at 2.72 Å
Mn ×1 at 0.0412 0.0108 0.3479; neighbours 4 O at 1.79–2.57 Å, 2 F at 1.93–2.04 Å
Mn ×1 at 0.4834 0.5149 0.1760; neighbours 4 O at 1.86–2.14 Å, 2 F at 1.94–2.34 Å, 1 Mn at 2.74 Å
Mn ×1 at 0.4814 0.5050 0.8313; neighbours 4 O at 1.84–2.38 Å, 2 F at 2.03–2.19 Å
Mn ×1 at 0.4784 0.5195 0.4969; neighbours 4 O at 1.88–2.08 Å, 2 F at 1.94–2.38 Å, 1 Mn at 2.74 Å
O ×1 at 0.2051 0.8106 0.8314; neighbours 3 Mn at 1.85–2.03 Å
O ×1 at 0.1817 0.8212 0.5057; neighbours 3 Mn at 1.79–2.08 Å
O ×1 at 0.2019 0.8446 0.1698; neighbours 3 Mn at 1.89–2.14 Å, 1 Mg at 1.95 Å
O ×1 at 0.6693 0.6480 0.6648; neighbours 3 Mn at 1.84–2.15 Å
O ×1 at 0.7011 0.6441 0.3281; neighbours 3 Mn at 1.86–2.57 Å, 1 Mg at 1.99 Å
O ×1 at 0.2861 0.3677 0.0147; neighbours 3 Mn at 1.89–2.08 Å, 1 Mg at 2.14 Å
O ×1 at 0.2725 0.3596 0.3317; neighbours 3 Mn at 1.86–2.14 Å, 1 Mg at 2.07 Å
O ×1 at 0.8139 0.1537 0.8414; neighbours 3 Mn at 1.85–2.38 Å
F ×1 at 0.7337 0.6430 0.0171; neighbours 2 Mn at 1.94–2.19 Å, 1 Mg at 1.99 Å
F ×1 at 0.2954 0.3166 0.6586; neighbours 3 Mn at 1.94–2.55 Å
F ×1 at 0.7922 0.1519 0.5046; neighbours 3 Mn at 1.93–2.38 Å
F ×1 at 0.8268 0.1854 0.1720; neighbours 1 Mg at 1.95 Å, 3 Mn at 2.04–2.34 Å
Volume 215.3 Å³ per formula unit, formation energy -972 kcal/mol

### Y2Br2O
Space group P-3m1 (No. 164), 5 atoms in the conventional cell
Cell: a = 3.638 Å, c = 9.483 Å
Y ×2 at 0.6667 0.3333 0.6285; neighbours 3 O at 2.43 Å, 3 Br at 2.84 Å
Br ×2 at 0.6667 0.3333 0.1694; neighbours 3 Y at 2.84 Å
O ×1 at 0.0000 0.0000 0.5000; neighbours 6 Y at 2.43 Å
Volume 108.7 Å³ per formula unit, formation energy -270 kcal/mol
Same arrangement of atoms: Sc2CCl2

### Lu2Te3
Space group Fddd (No. 70), 80 atoms in the conventional cell, origin choice 2
Cell: a = 8.465 Å, b = 11.971 Å, c = 25.361 Å
Lu ×16 at 0.6250 0.6250 0.7075; neighbours 6 Te at 3.00 Å, 8 Lu at 4.18–4.25 Å
Lu ×16 at 0.1250 0.1250 0.3750; neighbours 6 Te at 2.99 Å, 7 Lu at 4.22–4.25 Å
Te ×16 at 0.3796 0.1250 0.6250; neighbours 4 Lu at 2.99 Å
Te ×32 at 0.3746 0.1242 0.2916; neighbours 4 Lu at 2.99–3.01 Å
Volume 160.6 Å³ per formula unit, formation energy -182 kcal/mol